Relaxed crystal structures (calculated, ±0.05 eV/atom)

ZnMnAsO5
Space group Pnma (No. 62), 32 atoms in the conventional cell
Cell: a = 7.921 Å, b = 6.103 Å, c = 8.226 Å
Mn ×4; neighbours 6 O at 1.89–2.11 Å
Zn ×4; neighbours 4 O at 1.88–2.02 Å
As ×4; neighbours 4 O at 1.66–1.69 Å
O ×4; neighbours 1 As at 1.67 Å, 2 Mn at 2.11 Å
O ×4; neighbours 1 As at 1.66 Å, 1 Zn at 1.88 Å
O ×8; neighbours 1 As at 1.69 Å, 1 Zn at 2.02 Å, 1 Mn at 2.05 Å
O ×4; neighbours 2 Mn at 1.89 Å, 1 Zn at 2.00 Å
Volume 99.4 Å³ per formula unit, formation energy -1.754 eV/atom

---

NbSbF10
Space group P-1 (No. 2), 24 atoms in the conventional cell
Cell: a = 5.574 Å, b = 7.266 Å, c = 9.291 Å, α = 87.19 °, β = 73.73 °, γ = 80.09 °
Nb ×2; neighbours 6 F at 1.80–2.16 Å
Sb ×2; neighbours 6 F at 1.84–1.96 Å
F ×2; neighbours 1 Nb at 1.81 Å
F ×2; neighbours 1 Nb at 1.80 Å
F ×2; neighbours 1 Sb at 1.85 Å
F ×2; neighbours 1 Sb at 1.85 Å
F ×2; neighbours 1 Sb at 1.85 Å
F ×2; neighbours 1 Sb at 1.84 Å
F ×2; neighbours 1 Sb at 1.96 Å, 1 Nb at 2.15 Å
F ×2; neighbours 1 Sb at 1.96 Å, 1 Nb at 2.16 Å
F ×2; neighbours 1 Nb at 1.84 Å
F ×2; neighbours 1 Nb at 1.83 Å
Volume 177.9 Å³ per formula unit, formation energy -2.757 eV/atom

---

VReO4
Space group Cmcm (No. 63), 48 atoms in the conventional cell
Cell: a = 5.605 Å, b = 13.402 Å, c = 6.544 Å
V ×4; neighbours 6 O at 1.91–1.97 Å, 2 V at 2.81 Å
V ×4; neighbours 6 O at 1.93–1.98 Å, 2 V at 2.81 Å
Re ×8; neighbours 6 O at 1.93–2.01 Å, 1 Re at 2.49 Å
O ×4; neighbours 1 V at 1.95 Å, 2 Re at 1.96 Å
O ×4; neighbours 1 V at 1.97 Å, 2 Re at 2.01 Å
O ×4; neighbours 1 V at 1.98 Å, 2 Re at 2.01 Å
O ×4; neighbours 1 V at 1.93 Å, 2 Re at 1.96 Å
O ×16; neighbours 2 V at 1.91–1.98 Å, 1 Re at 1.93 Å
Volume 61.4 Å³ per formula unit, formation energy -2.032 eV/atom

---

NaV5O10
Space group P1 (No. 1), 16 atoms in the conventional cell
Cell: a = 5.510 Å, b = 5.589 Å, c = 6.935 Å, α = 83.00 °, β = 68.01 °, γ = 65.52 °
Na ×1; neighbours 7 O at 2.06–2.76 Å
V ×1; neighbours 6 O at 1.66–2.19 Å
V ×1; neighbours 6 O at 1.89–2.03 Å
V ×1; neighbours 5 O at 1.74–2.05 Å
V ×1; neighbours 6 O at 1.66–2.25 Å
V ×1; neighbours 5 O at 1.74–1.98 Å
O ×1; neighbours 3 V at 1.74–2.25 Å, 1 Na at 2.23 Å
O ×1; neighbours 3 V at 1.89–2.05 Å, 1 Na at 2.13 Å
O ×1; neighbours 3 V at 1.85–2.03 Å, 1 Na at 2.63 Å
O ×1; neighbours 3 V at 1.92–1.99 Å, 1 Na at 2.63 Å
O ×1; neighbours 2 V at 1.66–1.96 Å, 1 Na at 2.76 Å
O ×1; neighbours 3 V at 1.86–1.96 Å
O ×1; neighbours 3 V at 1.87–1.98 Å, 1 Na at 2.06 Å
O ×1; neighbours 3 V at 1.74–2.19 Å
O ×1; neighbours 3 V at 1.92–1.95 Å
O ×1; neighbours 2 V at 1.66–2.01 Å, 1 Na at 2.49 Å
Volume 180.1 Å³ per formula unit, formation energy -2.430 eV/atom

---

ScIn3P4
Space group P-4m2 (No. 115), 8 atoms in the conventional cell
Cell: a = 4.155 Å, c = 11.748 Å
Sc ×1; neighbours 4 P at 2.55 Å, 4 Sc at 4.16 Å
In ×2; neighbours 4 P at 2.54 Å
In ×1; neighbours 4 P at 2.54 Å
P ×2; neighbours 4 In at 2.54 Å
P ×2; neighbours 2 In at 2.55 Å, 2 Sc at 2.55 Å
Volume 202.8 Å³ per formula unit, formation energy -0.485 eV/atom

---

Na2PdC4O10
Space group P-1 (No. 2), 17 atoms in the conventional cell
Cell: a = 4.013 Å, b = 6.921 Å, c = 9.084 Å, α = 99.62 °, β = 102.21 °, γ = 101.56 °
Na ×2; neighbours 7 O at 2.39–2.63 Å
Pd ×1; neighbours 4 O at 2.00 Å
C ×2; neighbours 2 O at 1.23–1.28 Å, 1 C at 1.54 Å
C ×2; neighbours 2 O at 1.24–1.27 Å, 1 C at 1.54 Å
O ×2; neighbours 2 Na at 2.47–2.63 Å
O ×2; neighbours 1 C at 1.28 Å, 1 Pd at 2.00 Å
O ×2; neighbours 1 C at 1.27 Å, 1 Pd at 2.00 Å
O ×2; neighbours 1 C at 1.23 Å, 2 Na at 2.39–2.42 Å
O ×2; neighbours 1 C at 1.24 Å, 3 Na at 2.44–2.50 Å
Volume 235.7 Å³ per formula unit, formation energy -0.905 eV/atom